Mg2MCr3S8, M = Sc, Ti, V and Co, space group R-3m (No. 166) (calculated, from a machine-learned potential, ±0.03 eV per atom)

compound: Mg2ScCr3S8, Mg2TiCr3S8, Mg2VCr3S8, Mg2CoCr3S8
a (Å): 7.233, 7.212, 7.177, 7.092
c (Å): 17.788, 17.523, 17.546, 17.361
volume per formula unit (Å³): 268.7, 263.1, 260.9, 252.1
M–S distance (Å): 2.54, 2.47, 2.44, 2.32
formation energy (eV per formula unit): -19.33, -17.53, -16.46, -14.76

---

Mg2AlT3S8, T = Ti, V, Cr and Mn, space group R-3m (No. 166) (±0.03 eV/atom)

| compound | a (Å) | c (Å) | volume per formula unit (Å³) | T–S distance (Å) | formation energy from the elements (eV/atom) |
| --- | --- | --- | --- | --- | --- |
| Mg2AlTi3S8 | 7.241 | 18.012 | 272.6 | 2.48 | -1.506 |
| Mg2AlV3S8 | 7.166 | 17.817 | 264.1 | 2.44 | -1.278 |
| Mg2AlCr3S8 | 7.162 | 17.496 | 259.1 | 2.41 | -1.243 |
| Mg2AlMn3S8 | 7.229 | 17.637 | 266.1 | 2.45 | -1.123 |

---

Mg2ATi3S8, A = Sc, V, Mn, Fe, Co and Ni, space group R-3m (No. 166) (±3 kJ/mol per atom)

compound,a (Å),c (Å),volume per formula unit (Å³),A–S distance (Å),formation energy from the elements (kJ/mol)
Mg2ScTi3S8,7.314,18.241,281.7,2.56,-2256
Mg2VTi3S8,7.236,17.912,270.7,2.48,-1984
Mg2MnTi3S8,7.218,18.307,275.4,2.55,-1971
Mg2FeTi3S8,7.214,18.075,271.5,2.50,-1843
Mg2CoTi3S8,7.196,18.037,269.6,2.48,-1816
Mg2NiTi3S8,7.173,17.983,267.1,2.44,-1828

---

Mg2EV3S8, E = Al, Ga and In, space group R-3m (No. 166) (±0.03 eV per atom)

compound,a (Å),c (Å),E–S distance (Å),energy of formation (eV per formula unit)
Mg2AlV3S8,7.166,17.817,2.41,-17.89
Mg2GaV3S8,7.173,17.944,2.44,-16.38
Mg2InV3S8,7.234,18.275,2.57,-16.21

---

Mg2XV3S8, X = La, Sm, Dy and Lu, space group R-3m (No. 166) (±0.7 kcal/mol per atom)

compound,a (Å),c (Å),volume per formula unit (Å³),X–S distance (Å),energy of formation (kcal/mol)
Mg2LaV3S8,7.317,18.910,292.3,2.79,−447
Mg2SmV3S8,7.315,18.510,286.0,2.71,−454
Mg2DyV3S8,7.313,18.337,283.1,2.67,−462
Mg2LuV3S8,7.305,18.166,279.9,2.63,−463

---

Mg2LN3, L = V, Nb and Ta, space group Cmc2_1 (No. 36) (±1.2 kcal/mol per atom)

compound  a (Å)   b (Å)  c (Å)  energy of formation (kcal/mol)
Mg2VN3    9.841   5.796  5.047  -135
Mg2NbN3   10.145  5.989  5.148  -146
Mg2TaN3   10.128  5.950  5.220  -158